## Crystal structures (calculated, from a machine-learned potential, ±5 kJ/mol per atom)

### LiVHP2O8
Space group P1 (No. 1), 52 atoms in the conventional cell
Cell: a = 7.319 Å, b = 7.838 Å, c = 9.588 Å, α = 89.72 °, β = 75.58 °, γ = 89.98 °
Li ×1 at 0.3521 0.3777 0.0490; neighbours 5 O at 1.91–2.10 Å
Li ×1 at 0.8581 0.1211 0.2835; neighbours 5 O at 1.93–2.17 Å
Li ×1 at 0.1438 0.8788 0.7089; neighbours 5 O at 1.89–2.11 Å
Li ×1 at 0.6428 0.6248 0.9535; neighbours 5 O at 1.91–2.10 Å
V ×1 at 0.9946 0.5108 0.2535; neighbours 6 O at 1.80–2.07 Å
V ×1 at 0.5040 0.9967 0.5011; neighbours 6 O at 1.83–1.96 Å
V ×1 at 0.9999 0.4940 0.7486; neighbours 6 O at 1.80–2.04 Å
V ×1 at 0.5020 0.9991 0.0002; neighbours 6 O at 1.81–2.00 Å
P ×1 at 0.7364 0.3425 0.0647; neighbours 4 O at 1.51–1.57 Å
P ×1 at 0.7655 0.8444 0.1833; neighbours 4 O at 1.50–1.55 Å
P ×1 at 0.2466 0.1552 0.3099; neighbours 4 O at 1.52–1.55 Å
P ×1 at 0.2591 0.6572 0.4407; neighbours 4 O at 1.51–1.56 Å
P ×1 at 0.7390 0.3437 0.5606; neighbours 4 O at 1.52–1.56 Å
P ×1 at 0.7645 0.8498 0.6915; neighbours 4 O at 1.49–1.56 Å
P ×1 at 0.2387 0.1607 0.8166; neighbours 4 O at 1.51–1.54 Å
P ×1 at 0.2601 0.6606 0.9373; neighbours 4 O at 1.51–1.57 Å
H ×1 at 0.4782 0.5156 0.2786; neighbours 1 O at 1.00 Å
H ×1 at 0.0219 0.0127 0.4767; neighbours 1 O at 1.02 Å
H ×1 at 0.5203 0.4861 0.7224; neighbours 1 O at 1.00 Å
H ×1 at 0.0142 0.0128 0.9821; neighbours 1 O at 1.03 Å
O ×1 at 0.1488 0.5594 0.0734; neighbours 1 P at 1.57 Å, 1 V at 1.85 Å, 1 Li at 2.03 Å
O ×1 at 0.6874 0.1655 0.0233; neighbours 1 P at 1.51 Å, 1 V at 1.94 Å
O ×1 at 0.6368 0.8212 0.0786; neighbours 1 P at 1.55 Å, 1 Li at 1.95 Å, 1 V at 1.96 Å
O ×1 at 0.5604 0.4466 0.1222; neighbours 1 P at 1.51 Å, 2 Li at 1.91–2.10 Å
O ×1 at 0.3526 0.0501 0.1803; neighbours 1 P at 1.53 Å, 1 V at 1.85 Å
O ×1 at 0.1989 0.3284 0.2573; neighbours 1 P at 1.52 Å, 1 Li at 2.07 Å, 1 V at 2.07 Å
O ×1 at 0.9387 0.9493 0.1245; neighbours 1 P at 1.50 Å, 1 Li at 2.01 Å
O ×1 at 0.8655 0.3277 0.1684; neighbours 1 P at 1.54 Å, 1 Li at 1.95 Å, 1 V at 2.00 Å
O ×1 at 0.1352 0.6769 0.3366; neighbours 1 P at 1.51 Å, 1 V at 1.95 Å
O ×1 at 0.0554 0.0673 0.3771; neighbours 1 H at 1.02 Å, 1 P at 1.55 Å, 1 Li at 1.93 Å
O ×1 at 0.8119 0.6650 0.2273; neighbours 1 P at 1.53 Å, 1 V at 1.86 Å
O ×1 at 0.6511 0.9424 0.3162; neighbours 1 P at 1.55 Å, 1 V at 1.88 Å, 1 Li at 2.03 Å
O ×1 at 0.4419 0.5596 0.3797; neighbours 1 H at 1.00 Å, 1 P at 1.53 Å
O ×1 at 0.3660 0.1610 0.4191; neighbours 1 P at 1.52 Å, 1 V at 1.92 Å
O ×1 at 0.3080 0.8276 0.4988; neighbours 1 P at 1.53 Å, 1 V at 1.96 Å, 1 Li at 2.11 Å
O ×1 at 0.1415 0.5580 0.5750; neighbours 1 P at 1.56 Å, 1 V at 1.80 Å
O ×1 at 0.8555 0.4455 0.4279; neighbours 1 P at 1.56 Å, 1 V at 1.80 Å
O ×1 at 0.6937 0.1732 0.5010; neighbours 1 P at 1.52 Å, 1 V at 1.96 Å, 1 Li at 2.17 Å
O ×1 at 0.6314 0.8446 0.5875; neighbours 1 P at 1.56 Å, 1 V at 1.83 Å
O ×1 at 0.5537 0.4376 0.6229; neighbours 1 H at 1.00 Å, 1 P at 1.53 Å
O ×1 at 0.3444 0.0581 0.6867; neighbours 1 P at 1.52 Å, 1 V at 1.93 Å, 1 Li at 2.00 Å
O ×1 at 0.1831 0.3360 0.7752; neighbours 1 P at 1.51 Å, 1 V at 1.89 Å
O ×1 at 0.9465 0.9352 0.6224; neighbours 1 P at 1.49 Å, 1 Li at 1.89 Å
O ×1 at 0.8622 0.3260 0.6657; neighbours 1 P at 1.52 Å, 1 V at 1.95 Å
O ×1 at 0.1308 0.6765 0.8337; neighbours 1 P at 1.54 Å, 1 Li at 1.97 Å, 1 V at 2.01 Å
O ×1 at 0.0592 0.0536 0.8763; neighbours 1 H at 1.03 Å, 1 P at 1.54 Å, 1 Li at 2.09 Å
O ×1 at 0.7961 0.6710 0.7447; neighbours 1 P at 1.53 Å, 1 V at 2.04 Å, 1 Li at 2.07 Å
O ×1 at 0.6479 0.9511 0.8232; neighbours 1 P at 1.56 Å, 1 V at 1.81 Å
O ×1 at 0.4350 0.5551 0.8798; neighbours 1 P at 1.51 Å, 2 Li at 1.91–2.10 Å
O ×1 at 0.3593 0.1803 0.9253; neighbours 1 P at 1.53 Å, 1 Li at 1.95 Å, 1 V at 2.00 Å
O ×1 at 0.3116 0.8375 0.9780; neighbours 1 P at 1.52 Å, 1 V at 1.93 Å
O ×1 at 0.8479 0.4441 0.9291; neighbours 1 P at 1.57 Å, 1 V at 1.85 Å, 1 Li at 2.03 Å
Volume 133.2 Å³ per formula unit, formation energy -2949 kJ/mol

### LiV2HP2O9
Space group P2_1/m (No. 11), 30 atoms in the conventional cell
Cell: a = 6.393 Å, b = 6.583 Å, c = 8.663 Å, β = 108.34 °
Li ×2 at 0.3968 0.2500 0.6660; neighbours 4 O at 2.01–2.27 Å
V ×2 at 0.0293 0.2500 0.2063; neighbours 6 O at 1.90–2.14 Å
V ×2 at 0.0000 0.5000 0.5000; neighbours 6 O at 1.86–2.10 Å
P ×2 at 0.5838 0.2500 0.3005; neighbours 4 O at 1.48–1.61 Å
P ×2 at 0.9181 0.7500 0.1606; neighbours 4 O at 1.51–1.57 Å
H ×2 at 0.4433 0.7500 0.9586; neighbours 1 O at 1.00 Å
O ×4 at 0.6755 0.4413 0.3967; neighbours 1 P at 1.52 Å, 1 V at 2.02 Å, 1 Li at 2.12 Å
O ×2 at 0.6709 0.7500 0.1223; neighbours 1 P at 1.51 Å, 1 Li at 2.01 Å
O ×2 at 0.6778 0.2500 0.1483; neighbours 1 H at 1.00 Å, 1 P at 1.61 Å, 1 V at 2.14 Å
O ×2 at 0.6594 0.7500 0.7681; neighbours 1 P at 1.48 Å, 1 V at 1.93 Å
O ×2 at 0.0925 0.2500 0.4438; neighbours 3 V at 1.86–1.97 Å, 1 Li at 2.27 Å
O ×4 at 0.0168 0.5583 0.2657; neighbours 1 P at 1.57 Å, 2 V at 2.10 Å
O ×2 at 0.9828 0.2500 0.9781; neighbours 1 P at 1.52 Å, 1 V at 1.90 Å
Volume 173.0 Å³ per formula unit, formation energy -3482 kJ/mol

### LiZnH2PO5
Space group Pna2_1 (No. 33), 40 atoms in the conventional cell
Cell: a = 10.769 Å, b = 7.911 Å, c = 4.971 Å
Li ×4 at 0.1913 0.1881 0.8077; neighbours 4 O at 1.91–1.97 Å
Zn ×4 at 0.1233 0.3783 0.3080; neighbours 4 O at 1.92–1.96 Å
P ×4 at 0.3361 0.0943 0.3114; neighbours 4 O at 1.53 Å
H ×4 at 0.4762 0.3252 0.7243; neighbours 1 O at 0.97 Å
H ×4 at 0.5182 0.5076 0.7069; neighbours 1 O at 0.97 Å
O ×4 at 0.2742 0.6907 0.9300; neighbours 1 P at 1.53 Å, 1 Li at 1.91 Å, 1 Zn at 1.95 Å
O ×4 at 0.3395 0.9142 0.4303; neighbours 1 P at 1.54 Å, 1 Li at 1.92 Å, 1 Zn at 1.94 Å
O ×4 at 0.3212 0.0792 0.0047; neighbours 1 P at 1.54 Å, 1 Li at 1.91 Å, 1 Zn at 1.96 Å
O ×4 at 0.9556 0.3124 0.3876; neighbours 1 P at 1.53 Å, 1 Zn at 1.92 Å
O ×4 at 0.9767 0.9094 0.3233; neighbours 2 H at 0.97 Å, 1 Li at 1.97 Å
Volume 105.9 Å³ per formula unit, formation energy -1996 kJ/mol

### LiZnHP2O7
Space group Pca2_1 (No. 29), 96 atoms in the conventional cell
Cell: a = 13.374 Å, b = 5.004 Å, c = 15.972 Å
Li ×4 at 0.7397 0.7061 0.1519; neighbours 5 O at 1.99–2.09 Å
Li ×4 at 0.0520 0.0852 0.4145; neighbours 5 O at 1.91–2.16 Å
Zn ×4 at 0.0537 0.0832 0.0761; neighbours 5 O at 1.95–2.13 Å
Zn ×4 at 0.7386 0.6938 0.3354; neighbours 5 O at 1.99–2.07 Å
P ×4 at 0.8513 0.4151 0.4851; neighbours 4 O at 1.50–1.62 Å
P ×4 at 0.0656 0.0302 0.7423; neighbours 4 O at 1.49–1.58 Å
P ×4 at 0.6417 0.4079 0.4997; neighbours 4 O at 1.49–1.59 Å
P ×4 at 0.6397 0.1873 0.2453; neighbours 4 O at 1.51–1.63 Å
H ×4 at 0.9088 0.2910 0.3387; neighbours 1 O at 1.00 Å
H ×4 at 0.8923 0.4062 0.1295; neighbours 1 O at 0.99 Å
O ×4 at 0.9514 0.1398 0.1657; neighbours 1 P at 1.51 Å, 1 Zn at 2.00 Å
O ×4 at 0.3363 0.1699 0.2442; neighbours 1 P at 1.49 Å, 1 Li at 2.06 Å, 1 Zn at 2.07 Å
O ×4 at 0.8518 0.5178 0.3953; neighbours 1 P at 1.52 Å, 1 Zn at 1.99 Å
O ×4 at 0.6565 0.0321 0.1655; neighbours 1 P at 1.51 Å, 1 Li at 1.99 Å, 1 Zn at 2.06 Å
O ×4 at 0.6508 0.6324 0.0507; neighbours 1 P at 1.51 Å, 1 Zn at 1.97 Å, 1 Li at 2.04 Å
O ×4 at 0.6608 0.0330 0.3250; neighbours 1 P at 1.52 Å, 1 Zn at 2.00 Å, 1 Li at 2.12 Å
O ×4 at 0.8624 0.5366 0.0900; neighbours 1 H at 0.99 Å, 1 P at 1.58 Å, 1 Li at 2.09 Å
O ×4 at 0.7466 0.2568 0.4967; neighbours 2 P at 1.59–1.62 Å
O ×4 at 0.9331 0.2121 0.4968; neighbours 1 P at 1.50 Å, 1 Zn at 1.95 Å, 1 Li at 2.16 Å
O ×4 at 0.9533 0.1386 0.3232; neighbours 1 H at 1.00 Å, 1 P at 1.57 Å, 1 Li at 1.98 Å
O ×4 at 0.5198 0.2476 0.2484; neighbours 2 P at 1.58–1.63 Å
O ×4 at 0.6881 0.4598 0.2439; neighbours 1 P at 1.51 Å, 1 Zn at 1.99 Å, 1 Li at 2.04 Å
O ×4 at 0.5606 0.2052 0.4919; neighbours 1 P at 1.49 Å, 1 Li at 1.91 Å, 1 Zn at 2.13 Å
O ×4 at 0.6444 0.6278 0.4363; neighbours 1 P at 1.50 Å, 1 Li at 1.93 Å, 1 Zn at 2.07 Å
Volume 133.6 Å³ per formula unit, formation energy -2686 kJ/mol

### Li2PtH6O6
Space group P-3 (No. 147), 15 atoms in the conventional cell
Cell: a = 5.324 Å, c = 4.480 Å
Li ×2 at 0.3333 0.6667 0.4534; neighbours 6 O at 2.03–2.20 Å
H ×6 at 0.2258 0.8640 0.9079; neighbours 1 O at 0.97 Å
Pt ×1 at 0.0000 0.0000 0.5000; neighbours 6 O at 2.00 Å
O ×6 at 0.3148 0.9935 0.7395; neighbours 1 H at 0.97 Å, 1 Pt at 2.00 Å, 2 Li at 2.03–2.20 Å
Volume 110.0 Å³ per formula unit, formation energy -1849 kJ/mol

### Rb4LiH3S4O16
Space group P4_1 (No. 76), 112 atoms in the conventional cell
Cell: a = 7.567 Å, c = 29.194 Å
Rb ×4 at 0.6205 0.3666 0.2898; neighbours 10 O at 2.80–3.68 Å
Rb ×4 at 0.1202 0.0739 0.3033; neighbours 10 O at 2.82–3.75 Å
Rb ×4 at 0.5318 0.9884 0.4181; neighbours 11 O at 2.85–3.72 Å
Rb ×4 at 0.2340 0.4988 0.4061; neighbours 9 O at 2.82–3.55 Å
Li ×4 at 0.8768 0.7313 0.3548; neighbours 4 O at 1.87–1.92 Å
H ×4 at 0.8404 0.2725 0.4556; neighbours 1 O at 1.01 Å
H ×4 at 0.0654 0.7875 0.4867; neighbours 1 O at 1.03 Å
H ×4 at 0.3052 0.3102 0.4999; neighbours 1 O at 0.99 Å
S ×4 at 0.6998 0.4743 0.4181; neighbours 4 O at 1.45–1.56 Å
S ×4 at 0.0392 0.0062 0.4202; neighbours 4 O at 1.46–1.49 Å
S ×4 at 0.1189 0.5924 0.5400; neighbours 4 O at 1.44–1.56 Å
S ×4 at 0.4593 0.1276 0.5383; neighbours 4 O at 1.44–1.56 Å
O ×4 at 0.5982 0.6218 0.4357; neighbours 1 S at 1.45 Å, 3 Rb at 2.87–3.05 Å
O ×4 at 0.5932 0.3475 0.3931; neighbours 1 S at 1.45 Å, 3 Rb at 2.85–3.03 Å
O ×4 at 0.8553 0.5271 0.3920; neighbours 1 S at 1.46 Å, 1 Li at 1.90 Å, 2 Rb at 2.90–3.68 Å
O ×4 at 0.7695 0.3827 0.4625; neighbours 1 H at 1.01 Å, 1 S at 1.56 Å, 3 Rb at 3.07–3.72 Å
O ×4 at 0.1694 0.1266 0.4003; neighbours 1 S at 1.46 Å, 3 Rb at 2.86–2.98 Å
O ×4 at 0.9148 0.9475 0.3843; neighbours 1 S at 1.48 Å, 1 Li at 1.87 Å, 2 Rb at 2.99–3.08 Å
O ×4 at 0.9371 0.0933 0.4571; neighbours 1 S at 1.48 Å, 2 Rb at 2.82–3.37 Å
O ×4 at 0.1314 0.8508 0.4403; neighbours 1 S at 1.49 Å, 2 Rb at 2.95–3.27 Å
O ×4 at 0.9890 0.4978 0.5666; neighbours 1 S at 1.44 Å, 3 Rb at 2.92–2.98 Å
O ×4 at 0.2583 0.6682 0.5680; neighbours 1 S at 1.45 Å, 1 Li at 1.91 Å, 2 Rb at 2.98–3.62 Å
O ×4 at 0.0140 0.7474 0.5176; neighbours 1 H at 1.03 Å, 1 S at 1.56 Å, 2 Rb at 3.08–3.11 Å
O ×4 at 0.1921 0.4896 0.5022; neighbours 1 S at 1.46 Å, 3 Rb at 2.82–3.75 Å
O ×4 at 0.5606 0.9780 0.5224; neighbours 1 S at 1.44 Å, 3 Rb at 2.81–3.10 Å
O ×4 at 0.5669 0.2640 0.5593; neighbours 1 S at 1.45 Å, 3 Rb at 2.80–2.93 Å
O ×4 at 0.3096 0.0818 0.5675; neighbours 1 S at 1.46 Å, 1 Li at 1.92 Å, 2 Rb at 2.95–3.18 Å
O ×4 at 0.3792 0.2049 0.4932; neighbours 1 H at 0.99 Å, 1 S at 1.56 Å, 2 Rb at 2.97–3.55 Å
Volume 418.0 Å³ per formula unit, formation energy -5035 kJ/mol